Mixtures of solids and their lowest-energy products at 0 K (computed)

RuCl3 + CrCl3: no products of lower energy found

Au2O3 + Dy2O3: no products of lower energy found

* * *

Ba5Ru2Cl2O9 polymorphs (±3 kcal/mol)

A) Pnma, 319.1 Å³ per formula unit, energy above the lowest 0.0 kcal/mol
   Ba: 4 to 11 O at 2.63–3.12 Å, 1 to 4 Cl at 3.07–3.76 Å
   Ru: 6 O at 1.86–2.10 Å
   Cl: 5 to 6 Ba at 3.07–3.76 Å
   O: 1 to 2 Ru at 1.86–2.10 Å, 4 to 5 Ba at 2.63–3.12 Å

B) P6_3/mmc, 361.2 Å³ per formula unit, energy above the lowest 4.2 kcal/mol
   Ba: 3 to 12 O at 2.53–2.92 Å, 0 to 4 Cl at 3.12–3.46 Å
   Ru: 6 O at 1.87–2.07 Å
   Cl: 5 Ba at 3.12–3.46 Å
   O: 1 to 2 Ru at 1.87–2.07 Å, 4 Ba at 2.53–2.92 Å

* * *

Mixtures of solids and their lowest-energy products at 0 K

RuCl3 + HCl: no products of lower energy found
TiTe2 + 2 Eu ⟶ Ti + 2 EuTe   -540 ± 18 kJ/mol
MgBr2 + PaBr5: no products of lower energy found

* * *

Co5RuO8 polymorphs (±7 meV/atom)

A) P-1, 137.8 Å³ per formula unit, relative energy 1 meV/atom
   Co: 4 to 6 O at 1.90–2.07 Å
   Ru: 6 O at 1.97–2.03 Å
   O: 3 to 4 Co at 1.90–2.07 Å, 0 to 1 Ru at 1.97–2.03 Å

B) P-1, 137.8 Å³ per formula unit, relative energy 0 meV/atom
   Co: 4 to 6 O at 1.90–2.07 Å
   O: 3 to 4 Co at 1.90–2.07 Å, 0 to 1 Ru at 1.98–2.04 Å
   Ru: 6 O at 1.98–2.04 Å

* * *

Co7Ru2O12 polymorphs

A) P1, 208.9 Å³ per formula unit, energy above the lowest 15 meV/atom; a = 5.852 Å, b = 5.865 Å, c = 12.734 Å, α = 101.9 °, β = 101.3 °, γ = 92.2 °
   Co: 4 to 6 O at 1.90–2.07 Å
   Ru: 6 O at 1.97–2.06 Å, 1 Ru at 2.55 Å
   O: 2 to 4 Co at 1.90–2.07 Å, 0 to 2 Ru at 1.97–2.06 Å

B) C2/c, 205.3 Å³ per formula unit, energy above the lowest 0 meV/atom; a = 8.059 Å, b = 8.442 Å, c = 12.620 Å, β = 107.0 °
   Co: 4 to 6 O at 1.90–1.97 Å
   Ru: 6 O at 2.00–2.05 Å, 1 Ru at 2.56 Å
   O: 2 to 4 Co at 1.90–1.97 Å, 0 to 2 Ru at 2.00–2.05 Å

* * *

Isostructural Cs2MRuF6, M = Na, K and Rb, I4/mmm (No. 139) (±3 kJ/mol per atom)

| compound | a (Å) | c (Å) | volume per formula unit (Å³) | M–F distance (Å) | energy of formation (kJ/mol) |
| --- | --- | --- | --- | --- | --- |
| Cs2NaRuF6 | 6.128 | 8.763 | 164.5 | 2.34 | −2511 |
| Cs2KRuF6 | 6.357 | 9.108 | 184.0 | 2.52 | −2516 |
| Cs2RbRuF6 | 6.488 | 9.290 | 195.5 | 2.62 | −2491 |

* * *

Relaxed crystal structures (±1.2 kcal/mol per atom)

### CuRu2P4O14
Space group P-1 (No. 2), 21 atoms in the conventional cell
Cell: a = 4.781 Å, b = 6.734 Å, c = 8.145 Å, α = 92.33 °, β = 92.15 °, γ = 107.31 °
Cu ×1 at 0.0000 0.0000 0.5000; neighbours 2 O at 1.95 Å
P ×2 at 0.3857 0.7455 0.8146; neighbours 4 O at 1.51–1.60 Å
P ×2 at 0.0338 0.6570 0.2669; neighbours 4 O at 1.50–1.58 Å
Ru ×1 at 0.5000 0.5000 0.5000; neighbours 6 O at 1.97–2.08 Å
Ru ×1 at 0.0000 0.0000 0.0000; neighbours 6 O at 1.95–1.98 Å
O ×2 at 0.1477 0.8451 0.1669; neighbours 1 P at 1.51 Å, 1 Ru at 1.98 Å
O ×2 at 0.4792 0.7492 0.6384; neighbours 1 P at 1.52 Å, 1 Ru at 2.01 Å
O ×2 at 0.1972 0.5131 0.8475; neighbours 2 P at 1.58–1.60 Å
O ×2 at 0.1836 0.8830 0.8269; neighbours 1 P at 1.53 Å, 1 Ru at 1.95 Å
O ×2 at 0.2771 0.5695 0.3138; neighbours 1 P at 1.50 Å, 1 Ru at 1.97 Å
O ×2 at 0.6232 0.7815 0.9495; neighbours 1 P at 1.51 Å, 1 Ru at 1.97 Å
O ×2 at 0.1290 0.2894 0.5849; neighbours 1 P at 1.55 Å, 1 Cu at 1.95 Å, 1 Ru at 2.08 Å
Volume 249.8 Å³ per formula unit, formation energy -922 kcal/mol

### Mg16DyAl12
Space group R3m (No. 160), 87 atoms in the conventional cell
Cell: a = 15.055 Å, c = 8.855 Å
Dy ×3 at 0.6667 0.3333 0.7054; neighbours 7 Mg at 3.08–3.55 Å, 9 Al at 3.20–3.22 Å
Mg ×9 at 0.7807 0.5613 0.2165; neighbours 7 Mg at 3.04–3.52 Å, 6 Al at 3.05–3.10 Å
Mg ×9 at 0.8664 0.7327 0.4499; neighbours 5 Al at 2.84–3.19 Å, 7 Mg at 3.04–3.25 Å, 1 Dy at 3.55 Å
Mg ×3 at 0.6667 0.3333 0.3307; neighbours 3 Mg at 3.14 Å, 12 Al at 3.17–3.21 Å, 1 Dy at 3.32 Å
Mg ×9 at 0.7768 0.5536 0.8322; neighbours 5 Al at 2.80–3.13 Å, 1 Dy at 3.08 Å, 7 Mg at 3.11–3.41 Å
Mg ×18 at 0.9944 0.6930 0.6944; neighbours 4 Al at 2.92–3.17 Å, 8 Mg at 3.04–3.52 Å
Al ×9 at 0.9390 0.8780 0.6883; neighbours 3 Al at 2.66–2.75 Å, 6 Mg at 2.84–3.17 Å, 1 Dy at 3.22 Å
Al ×9 at 0.8788 0.7576 0.9313; neighbours 3 Al at 2.66–2.76 Å, 8 Mg at 2.80–3.21 Å
Al ×18 at 0.8474 0.5160 0.5182; neighbours 3 Al at 2.69–2.78 Å, 7 Mg at 2.92–3.20 Å, 1 Dy at 3.20 Å
Volume 579.4 Å³ per formula unit, formation energy -51 kcal/mol

### TaRu2Ge
Space group Fm-3m (No. 225), 16 atoms in the conventional cell
Cell: a = 6.141 Å
Ta ×4 at 0.0000 0.0000 0.0000; neighbours 8 Ru at 2.66 Å, 6 Ge at 3.07 Å
Ge ×4 at 0.5000 0.5000 0.5000; neighbours 8 Ru at 2.66 Å, 6 Ta at 3.07 Å
Ru ×8 at 0.2500 0.2500 0.2500; neighbours 4 Ge at 2.66 Å, 4 Ta at 2.66 Å, 6 Ru at 3.07 Å
Volume 57.9 Å³ per formula unit, formation energy -34 kcal/mol

### KZnN
Space group Pnma (No. 62), 12 atoms in the conventional cell
Cell: a = 10.413 Å, b = 3.565 Å, c = 6.316 Å
K ×4 at 0.6545 0.2500 0.5562; neighbours 4 N at 2.89–2.97 Å
Zn ×4 at 0.5588 0.2500 0.1026; neighbours 3 N at 1.90–2.41 Å
N ×4 at 0.9179 0.2500 0.6994; neighbours 3 Zn at 1.90–2.41 Å, 4 K at 2.89–2.97 Å
Volume 58.6 Å³ per formula unit, formation energy 4 kcal/mol

### NiFe2Ti3P6O24
Space group R3 (No. 146), 108 atoms in the conventional cell
Cell: a = 8.525 Å, c = 20.433 Å
Ti ×3 at 0.0000 0.0000 0.1424; neighbours 6 O at 1.87–2.02 Å
Ti ×3 at 0.0000 0.0000 0.3546; neighbours 6 O at 1.85–2.00 Å
Ti ×3 at 0.0000 0.0000 0.6455; neighbours 6 O at 1.85–2.06 Å
Fe ×3 at 0.0000 0.0000 0.9979; neighbours 6 O at 2.11–2.17 Å
Fe ×3 at 0.0000 0.0000 0.4981; neighbours 6 O at 2.16–2.18 Å
Ni ×3 at 0.0000 0.0000 0.8592; neighbours 6 O at 1.96–2.08 Å
P ×9 at 0.3339 0.9607 0.4189; neighbours 4 O at 1.47–1.55 Å
P ×9 at 0.9600 0.6288 0.5828; neighbours 4 O at 1.51–1.54 Å
O ×9 at 0.0252 0.8270 0.3085; neighbours 1 P at 1.53 Å, 1 Ti at 1.85 Å
O ×9 at 0.5050 0.1490 0.4090; neighbours 1 P at 1.55 Å, 1 Ti at 2.02 Å, 1 Fe at 2.17 Å
O ×9 at 0.3306 0.8680 0.4802; neighbours 1 P at 1.47 Å, 1 Ni at 1.96 Å
O ×9 at 0.1705 0.9933 0.4201; neighbours 1 P at 1.55 Å, 1 Ti at 2.00 Å, 1 Fe at 2.18 Å
O ×9 at 0.8574 0.5224 0.5215; neighbours 1 P at 1.54 Å, 1 Ti at 1.87 Å
O ×9 at 0.1402 0.6406 0.5940; neighbours 1 P at 1.51 Å, 1 Ni at 2.08 Å, 1 Fe at 2.11 Å
O ×9 at 0.9805 0.8180 0.5754; neighbours 1 P at 1.54 Å, 1 Ti at 2.06 Å, 1 Fe at 2.16 Å
O ×9 at 0.1903 0.0044 0.6904; neighbours 1 P at 1.55 Å, 1 Ti at 1.85 Å
Volume 428.7 Å³ per formula unit, formation energy -2126 kcal/mol

### Tl2MgEr2W4O16
Space group P1 (No. 1), 25 atoms in the conventional cell
Cell: a = 7.316 Å, b = 7.481 Å, c = 7.525 Å, α = 91.94 °, β = 116.14 °, γ = 116.33 °
Er ×1 at 0.7451 0.7506 0.2418; neighbours 8 O at 2.22–2.63 Å
Er ×1 at 0.2489 0.2357 0.7791; neighbours 8 O at 2.26–2.75 Å
Mg ×1 at 0.8264 0.0635 0.0012; neighbours 4 O at 1.98–2.14 Å
Tl ×1 at 0.7413 0.2676 0.7278; neighbours 4 O at 2.36–2.60 Å
Tl ×1 at 0.2434 0.7717 0.2133; neighbours 10 O at 2.82–3.09 Å
W ×1 at 0.7126 0.7115 0.6916; neighbours 6 O at 1.81–2.08 Å
W ×1 at 0.2967 0.2837 0.3196; neighbours 6 O at 1.82–2.12 Å
W ×1 at 0.7935 0.3107 0.2896; neighbours 6 O at 1.83–2.09 Å
W ×1 at 0.2188 0.6957 0.7175; neighbours 6 O at 1.79–2.17 Å
O ×1 at 0.9491 0.6279 0.7673; neighbours 2 W at 1.96–2.02 Å, 2 Tl at 2.36–2.90 Å
O ×1 at 0.0448 0.3572 0.2324; neighbours 2 W at 1.96–2.00 Å, 1 Mg at 2.14 Å, 1 Tl at 2.82 Å
O ×1 at 0.5534 0.2312 0.3699; neighbours 2 W at 1.96 Å, 2 Tl at 2.36–2.97 Å
O ×1 at 0.4601 0.7685 0.6499; neighbours 2 W at 1.90–1.97 Å, 1 Tl at 2.96 Å
O ×1 at 0.6328 0.3936 0.0795; neighbours 1 W at 1.83 Å, 2 Er at 2.38–2.50 Å
O ×1 at 0.3624 0.6056 0.9342; neighbours 1 W at 1.85 Å, 2 Er at 2.41–2.57 Å, 1 Tl at 3.02 Å
O ×1 at 0.8690 0.9291 0.6145; neighbours 1 W at 1.81 Å, 2 Er at 2.37–2.63 Å
O ×1 at 0.1302 0.0631 0.3885; neighbours 1 W at 1.82 Å, 2 Er at 2.42–2.75 Å, 1 Tl at 3.09 Å
O ×1 at 0.5248 0.5751 0.3742; neighbours 2 W at 1.95–2.08 Å, 1 Er at 2.22 Å, 1 Tl at 2.91 Å
O ×1 at 0.4786 0.4166 0.6431; neighbours 2 W at 1.99–2.12 Å, 1 Er at 2.30 Å, 1 Tl at 2.49 Å
O ×1 at 0.9816 0.6320 0.4276; neighbours 2 W at 1.96–2.09 Å, 1 Er at 2.25 Å, 1 Tl at 2.90 Å
O ×1 at 0.0224 0.3611 0.5795; neighbours 2 W at 1.97–2.17 Å, 1 Er at 2.27 Å, 1 Tl at 2.60 Å
O ×1 at 0.8155 0.7949 0.9748; neighbours 1 W at 1.89 Å, 1 Mg at 1.98 Å, 1 Er at 2.28 Å, 1 Tl at 2.93 Å
O ×1 at 0.1665 0.1929 0.0358; neighbours 1 W at 1.86 Å, 1 Mg at 2.11 Å, 1 Er at 2.26 Å
O ×1 at 0.6898 0.0293 0.1906; neighbours 1 W at 1.88 Å, 1 Mg at 2.04 Å, 1 Er at 2.31 Å, 1 Tl at 3.06 Å
O ×1 at 0.3137 0.9647 0.7984; neighbours 1 W at 1.79 Å, 1 Er at 2.27 Å
Volume 317.7 Å³ per formula unit, formation energy -1400 kcal/mol

* * *

Mixtures of solids and their lowest-energy products at 0 K

2 RuF3 + PdF4 -> PdF2 + 2 RuF4
Formation energies (eV): RuF3 -6.5946; PdF4 -5.6708; PdF2 -3.7361; RuF4 -8.2302.
ΔE = 1×(-3.7361) + 2×(-8.2302) − 2×(-6.5946) − 1×(-5.6708) ≈ -1.34 ± 0.09 eV

NiSe + 2 H2Se -> 2 H2 + Se + NiSe2
Formation energies (eV): NiSe -0.81; H2Se 0.01; H2 0.00; Se 0.00; NiSe2 -1.09.
ΔE = 2×(0.00) + 1×(0.00) + 1×(-1.09) − 1×(-0.81) − 2×(0.01) = -0.30 ± 0.4 eV

2 AgI + Cr -> 2 Ag + CrI2
Formation energies (eV): AgI -0.646; Cr 0.000; Ag 0.000; CrI2 -1.744.
ΔE = 2×(0.000) + 1×(-1.744) − 2×(-0.646) − 1×(0.000) ≈ -0.45 ± 0.1 eV

Cr2S3 + ZrS2: no products of lower energy found

* * *

Isostructural Z2NaRuF6, Z = K, Rb and Cs, I4/mmm (No. 139) (±0.7 kcal/mol per atom)

| compound | a (Å) | c (Å) | volume per formula unit (Å³) | Z–F distance (Å) | formation energy from the elements (kcal/mol) |
| --- | --- | --- | --- | --- | --- |
| K2NaRuF6 | 5.857 | 8.418 | 144.4 | 2.93 | -597 |
| Rb2NaRuF6 | 5.948 | 8.540 | 151.1 | 2.98 | -601 |
| Cs2NaRuF6 | 6.128 | 8.763 | 164.5 | 3.07 | -600 |

* * *

Relaxed crystal structures (±3 kJ/mol per atom)

RuF6
Space group Im-3m (No. 229), 14 atoms in the conventional cell
Cell: a = 6.241 Å
Ru ×2 at 0.5000 0.5000 0.5000; neighbours 6 F at 1.81 Å
F ×12 at 0.7906 0.5000 0.5000; neighbours 1 Ru at 1.81 Å
Volume 121.5 Å³ per formula unit, formation energy -891 kJ/mol
Same arrangement of atoms: SF6, TcF6, MoF6, RhF6

---

RuF3
Space group P-1 (No. 2), 8 atoms in the conventional cell
Cell: a = 3.461 Å, b = 4.985 Å, c = 7.374 Å, α = 88.34 °, β = 86.33 °, γ = 70.61 °
Ru ×1 at 0.0000 0.0000 0.5000; neighbours 6 F at 1.89–2.42 Å
Ru ×1 at 0.0000 0.0000 0.0000; neighbours 6 F at 1.88–2.42 Å
F ×2 at 0.4854 0.2483 0.9341; neighbours 2 Ru at 1.88–2.42 Å
F ×2 at 0.9163 0.1708 0.2491; neighbours 2 Ru at 2.01 Å
F ×2 at 0.2770 0.2497 0.5614; neighbours 2 Ru at 1.89–2.42 Å
Volume 59.9 Å³ per formula unit, formation energy -549 kJ/mol